## Crystal structures of Li4CrP2O9 (calculated, from a machine-learned potential, ±10 kJ/mol)

A) Pc, 165.3 Å³ per formula unit, energy above the lowest 15.0 kJ/mol; a = 12.428 Å, b = 7.090 Å, c = 18.971 Å, β = 98.6 °
   Li: 4 to 5 O at 1.83–2.48 Å
   Cr: 6 O at 1.71–2.03 Å
   P: 4 O at 1.51–1.57 Å
   O: 0 to 1 P at 1.51–1.57 Å, 0 to 2 Cr at 1.71–2.03 Å, 1 to 3 Li at 1.83–2.48 Å
B) Cm, 163.0 Å³ per formula unit, energy above the lowest 0.0 kJ/mol; a = 14.183 Å, b = 6.631 Å, c = 6.933 Å, β = 90.6 °
   Li: 4 to 6 O at 1.78–2.44 Å
   Cr: 6 O at 1.76–1.96 Å
   P: 4 O at 1.50–1.57 Å
   O: 0 to 1 P at 1.50–1.57 Å, 0 to 2 Cr at 1.76–1.96 Å, 1 to 3 Li at 1.78–2.44 Å
C) Pbca, 171.0 Å³ per formula unit, energy above the lowest 39.8 kJ/mol; a = 6.606 Å, b = 14.367 Å, c = 14.418 Å
   Li: 3 to 5 O at 1.92–2.30 Å
   Cr: 6 O at 1.73–1.99 Å
   P: 4 O at 1.51–1.56 Å
   O: 0 to 1 P at 1.51–1.56 Å, 1 to 3 Li at 1.92–2.30 Å, 0 to 2 Cr at 1.73–1.99 Å